Relaxed crystal structure (computed, ±0.7 kcal/mol per atom)

### NaAsF6
Space group Fm-3m (No. 225), 32 atoms in the conventional cell
Cell: a = 7.959 Å
Na ×4 at 0.5000 0.0000 0.0000; neighbours 6 F at 2.26 Å
As ×4 at 0.5000 0.5000 0.0000; neighbours 6 F at 1.72 Å
F ×24 at 0.0000 0.0000 0.7841; neighbours 1 As at 1.72 Å, 1 Na at 2.26 Å
Volume 126.0 Å³ per formula unit, formation energy -476 kcal/mol
Same arrangement of atoms: AgPF6, NaPH6, CaSnF6, CaSnO6